## Polymorphs of MnCo3 (calculated, ±7 meV/atom)

A) P6_3/mmc, 45.6 Å³ per formula unit, energy above the lowest 14 meV/atom; a = 5.037 Å, c = 4.153 Å
   Mn (0.667, 0.333, 0.250): 12 Co at 2.52–2.55 Å, 6 Mn at 3.57 Å
   Co (0.329, 0.164, 0.750): 8 Co at 2.48–2.55 Å, 4 Mn at 2.52–2.55 Å
B) Pm-3m, 45.7 Å³ per formula unit, energy above the lowest 0 meV/atom; a = 3.575 Å
   Mn (0.000, 0.000, 0.000): 12 Co at 2.53 Å, 6 Mn at 3.58 Å
   Co (0.500, 0.500, 0.000): 8 Co at 2.53 Å, 4 Mn at 2.53 Å

* * *

## Polymorphs of CoMn2O4 (±5 kJ/mol)

a) I4_1/amd, 74.7 Å³ per formula unit, energy above the lowest 0.0 kJ/mol
   Mn: 6 O at 1.93–2.24 Å
   Co: 4 O at 1.97 Å
   O: 3 Mn at 1.93–2.24 Å, 1 Co at 1.97 Å

b) P1, 73.9 Å³ per formula unit, energy above the lowest 11.7 kJ/mol
   Mn: 4 to 6 O at 1.90–2.27 Å
   Co: 4 to 6 O at 1.92–2.03 Å
   O: 2 to 4 Mn at 1.90–2.27 Å, 0 to 2 Co at 1.92–2.03 Å

* * *

## Crystal structures (±3 kJ/mol per atom)

Li9Co5Mn2O16
Space group Pm (No. 6), 32 atoms in the conventional cell
Cell: a = 9.457 Å, b = 2.828 Å, c = 10.060 Å, β = 100.84 °
Li ×1 at 0.0046 0.5000 0.7508
Li ×1 at 0.0134 0.5000 0.2548
Li ×1 at 0.7463 0.0000 0.6263
Li ×1 at 0.7423 0.0000 0.1138
Li ×1 at 0.4870 0.5000 0.5275
Li ×1 at 0.4928 0.5000 0.9700
Li ×1 at 0.2608 0.0000 0.8606
Li ×1 at 0.2542 0.0000 0.3836
Li ×1 at 0.4793 0.0000 0.7500
Mn ×1 at 0.0032 0.0000 0.0051
Mn ×1 at 0.7509 0.5000 0.3751
Co ×1 at 0.0005 0.0000 0.4984
Co ×1 at 0.7261 0.5000 0.8545
Co ×1 at 0.5015 0.0000 0.2512
Co ×1 at 0.2488 0.5000 0.6251
Co ×1 at 0.2564 0.5000 0.1288
O ×1 at 0.1227 0.5000 0.9576
O ×1 at 0.1135 0.5000 0.4473
O ×1 at 0.8888 0.0000 0.8361
O ×1 at 0.8664 0.0000 0.3226
O ×1 at 0.6368 0.5000 0.6853
O ×1 at 0.6238 0.5000 0.2063
O ×1 at 0.3729 0.0000 0.0832
O ×1 at 0.3578 0.0000 0.5660
O ×1 at 0.8790 0.5000 0.5456
O ×1 at 0.8975 0.5000 0.0660
O ×1 at 0.6355 0.0000 0.4245
O ×1 at 0.6318 0.0000 0.9394
O ×1 at 0.3851 0.5000 0.2978
O ×1 at 0.3597 0.5000 0.7997
O ×1 at 0.1232 0.0000 0.6680
O ×1 at 0.1373 0.0000 0.1790
Volume 264.2 Å³ per formula unit, formation energy -5703 kJ/mol

Li3CoMnO5
Space group Cm (No. 8), 40 atoms in the conventional cell
Cell: a = 23.377 Å, b = 2.813 Å, c = 4.985 Å, β = 94.84 °
Li ×2 at 0.6049 0.5000 0.6929
Li ×2 at 0.7092 0.0000 0.9166
Li ×2 at 0.7966 0.5000 0.1059
Li ×2 at 0.8927 0.0000 0.2981
Li ×2 at 0.9981 0.5000 0.4972
Li ×2 at 0.7037 0.5000 0.4107
Mn ×2 at 0.9982 0.0000 0.9929
Mn ×2 at 0.6033 0.0000 0.2067
Co ×2 at 0.7987 0.0000 0.5982
Co ×2 at 0.8991 0.5000 0.7986
O ×2 at 0.5446 0.0000 0.8655
O ×2 at 0.6433 0.5000 0.0592
O ×2 at 0.7550 0.0000 0.2769
O ×2 at 0.8491 0.5000 0.4833
O ×2 at 0.9482 0.0000 0.6735
O ×2 at 0.6430 0.0000 0.5189
O ×2 at 0.7562 0.5000 0.7408
O ×2 at 0.8544 0.0000 0.9218
O ×2 at 0.9519 0.5000 0.1276
O ×2 at 0.5498 0.5000 0.3147
Volume 81.7 Å³ per formula unit, formation energy -1869 kJ/mol

Li4Co2MnO7
Space group C2/m (No. 12), 56 atoms in the conventional cell
Cell: a = 4.853 Å, b = 19.817 Å, c = 4.938 Å, β = 108.34 °
Li ×4 at 0.5000 0.7100 0.0000
Li ×4 at 0.0000 0.6343 0.0000
Li ×4 at 0.5000 0.5625 0.0000
Li ×2 at 0.0000 0.5000 0.0000
Li ×2 at 0.5000 0.5000 0.5000
Mn ×4 at 0.5000 0.7879 0.5000
Co ×4 at 0.5000 0.6414 0.5000
Co ×4 at 0.0000 0.5698 0.5000
O ×8 at 0.2447 0.7832 0.7227
O ×8 at 0.2383 0.6447 0.7205
O ×8 at 0.7431 0.5766 0.7240
O ×4 at 0.2158 0.5000 0.7274
Volume 112.7 Å³ per formula unit, formation energy -2550 kJ/mol

Li7Co3Mn2O12
Space group P-1 (No. 2), 24 atoms in the conventional cell
Cell: a = 4.840 Å, b = 4.963 Å, c = 8.473 Å, α = 106.56 °, β = 90.01 °, γ = 99.36 °
Li ×2 at 0.7507 0.0166 0.2655
Li ×2 at 0.2532 0.0066 0.0861
Li ×2 at 0.2487 0.0087 0.4271
Li ×1 at 0.0000 0.5000 0.5000
Mn ×2 at 0.0006 0.5030 0.1740
Co ×1 at 0.5000 0.5000 0.0000
Co ×2 at 0.5002 0.4982 0.6637
O ×2 at 0.1319 0.2743 0.2832
O ×2 at 0.6331 0.2809 0.1281
O ×2 at 0.6071 0.2744 0.4616
O ×2 at 0.1314 0.2688 0.6401
O ×2 at 0.6327 0.2792 0.7994
O ×2 at 0.1293 0.2807 0.9645
Volume 192.3 Å³ per formula unit, formation energy -4535 kJ/mol

Li9Co5Mn2O16
Space group Pm (No. 6), 32 atoms in the conventional cell
Cell: a = 4.877 Å, b = 2.809 Å, c = 18.868 Å, β = 94.63 °
Li ×1 at 0.8804 0.0000 0.1118
Li ×1 at 0.6255 0.0000 0.3828
Li ×1 at 0.3717 0.0000 0.6286
Li ×1 at 0.1179 0.0000 0.8756
Li ×1 at 0.3988 0.5000 0.1053
Li ×1 at 0.1306 0.5000 0.3820
Li ×1 at 0.8717 0.5000 0.6286
Li ×1 at 0.6048 0.5000 0.8808
Li ×1 at 0.5106 0.0000 0.9985
Mn ×1 at 0.0028 0.5000 0.9972
Mn ×1 at 0.7534 0.5000 0.2519
Co ×1 at 0.4989 0.5000 0.5020
Co ×1 at 0.2427 0.5000 0.7486
Co ×1 at 0.2535 0.0000 0.2532
Co ×1 at 0.9988 0.0000 0.5019
Co ×1 at 0.7424 0.0000 0.7485
O ×1 at 0.1818 0.0000 0.0546
O ×1 at 0.9374 0.0000 0.3089
O ×1 at 0.6824 0.0000 0.5551
O ×1 at 0.4268 0.0000 0.8016
O ×1 at 0.7202 0.5000 0.0583
O ×1 at 0.4397 0.5000 0.3080
O ×1 at 0.1822 0.5000 0.5551
O ×1 at 0.9250 0.5000 0.8009
O ×1 at 0.5683 0.0000 0.1985
O ×1 at 0.3149 0.0000 0.4470
O ×1 at 0.0589 0.0000 0.6936
O ×1 at 0.8281 0.0000 0.9415
O ×1 at 0.0695 0.5000 0.2007
O ×1 at 0.8148 0.5000 0.4470
O ×1 at 0.5582 0.5000 0.6934
O ×1 at 0.2872 0.5000 0.9381
Volume 257.7 Å³ per formula unit, formation energy -5778 kJ/mol

Li7CoMn4O12
Space group P1 (No. 1), 24 atoms in the conventional cell
Cell: a = 4.914 Å, b = 5.710 Å, c = 7.719 Å, α = 78.91 °, β = 79.41 °, γ = 73.24 °
Li ×1 at 0.5066 0.3316 0.1570
Li ×1 at 0.9951 0.8384 0.6667
Li ×1 at 0.9924 0.1668 0.3396
Li ×1 at 0.5042 0.6670 0.8277
Li ×1 at 0.4964 0.0028 0.5128
Li ×1 at 0.0268 0.4977 0.9816
Li ×1 at 0.5057 0.1675 0.8240
Mn ×1 at 0.0112 0.0014 0.9928
Mn ×1 at 0.9992 0.3288 0.6701
Mn ×1 at 0.5003 0.8360 0.1650
Mn ×1 at 0.9908 0.6659 0.3389
Co ×1 at 0.4935 0.4995 0.5058
O ×1 at 0.7902 0.3185 0.9035
O ×1 at 0.2588 0.8150 0.3994
O ×1 at 0.2559 0.1418 0.0901
O ×1 at 0.7394 0.6434 0.5922
O ×1 at 0.7371 0.9784 0.2575
O ×1 at 0.2457 0.4956 0.7278
O ×1 at 0.2306 0.3542 0.4319
O ×1 at 0.7455 0.8352 0.9481
O ×1 at 0.7502 0.1930 0.5831
O ×1 at 0.2643 0.6846 0.0785
O ×1 at 0.2331 0.0193 0.7367
O ×1 at 0.7269 0.5175 0.2692
Volume 201.6 Å³ per formula unit, formation energy -4878 kJ/mol

Li2CoMnO4
Space group C2/c (No. 15), 32 atoms in the conventional cell
Cell: a = 10.294 Å, b = 5.584 Å, c = 5.087 Å, β = 112.59 °
Li ×8 at 0.2514 0.1246 0.2313
Mn ×4 at 0.0000 0.3747 0.2500
Co ×4 at 0.0000 0.8746 0.2500
O ×8 at 0.1068 0.1231 0.5036
O ×8 at 0.1177 0.6251 0.4785
Volume 67.5 Å³ per formula unit, formation energy -1506 kJ/mol

Li9Co5Mn2O16
Space group Cm (No. 8), 64 atoms in the conventional cell
Cell: a = 20.150 Å, b = 2.815 Å, c = 9.580 Å, β = 107.54 °
Li ×2 at 0.0641 0.0000 0.3105
Li ×2 at 0.0652 0.5000 0.8166
Li ×2 at 0.1959 0.5000 0.4088
Li ×2 at 0.1925 0.0000 0.9606
Li ×2 at 0.3115 0.0000 0.5506
Li ×2 at 0.3057 0.5000 0.0879
Li ×2 at 0.4331 0.5000 0.6753
Li ×2 at 0.4339 0.0000 0.1943
Li ×2 at 0.2496 0.0000 0.2440
Mn ×2 at 0.4993 0.5000 0.0000
Mn ×2 at 0.1265 0.0000 0.6219
Co ×2 at 0.0008 0.5000 0.4999
Co ×2 at 0.1267 0.5000 0.1253
Co ×2 at 0.2509 0.5000 0.7512
Co ×2 at 0.3738 0.5000 0.3763
Co ×2 at 0.3740 0.0000 0.8766
O ×2 at 0.0276 0.5000 0.1394
O ×2 at 0.0349 0.0000 0.6434
O ×2 at 0.1509 0.0000 0.2626
O ×2 at 0.1562 0.5000 0.7622
O ×2 at 0.2895 0.5000 0.4103
O ×2 at 0.2823 0.0000 0.8887
O ×2 at 0.4108 0.0000 0.5204
O ×2 at 0.4073 0.5000 0.0171
O ×2 at 0.0949 0.5000 0.4817
O ×2 at 0.0887 0.0000 0.9771
O ×2 at 0.2180 0.0000 0.6091
O ×2 at 0.2118 0.5000 0.0913
O ×2 at 0.3429 0.5000 0.7391
O ×2 at 0.3486 0.0000 0.2378
O ×2 at 0.4677 0.0000 0.8575
O ×2 at 0.4708 0.5000 0.3624
Volume 259.0 Å³ per formula unit, formation energy -5708 kJ/mol

* * *

## Polymorphs of Co3MnO8 (±7 meV/atom)

A) P4_332, 123.1 Å³ per formula unit, energy above the lowest 60 meV/atom; a = 7.896 Å
   Mn (0.125, 0.875, 0.375): 6 O at 1.90 Å
   Co (0.124, 0.126, 0.625): 6 O at 1.86 Å
   O (0.111, 0.115, 0.389): 2 Co at 1.87 Å, 1 Mn at 1.90 Å
   O (0.111, 0.611, 0.889): 3 Co at 1.86 Å
B) P6_3mc, 113.3 Å³ per formula unit, energy above the lowest 0 meV/atom; a = 5.552 Å, c = 8.489 Å
   Mn (0.333, 0.667, 0.486): 6 O at 1.89 Å
   Co (0.167, 0.833, 0.209): 6 O at 1.84–1.88 Å
   O (0.166, 0.834, 0.602): 2 Co at 1.84 Å, 1 Mn at 1.89 Å
   O (0.038, 0.519, 0.340): 2 Co at 1.88 Å, 1 Mn at 1.89 Å
   O (0.333, 0.667, 0.097): 3 Co at 1.86 Å
   O (0.000, 0.000, 0.322): 3 Co at 1.87 Å
C) C2/m, 120.8 Å³ per formula unit, energy above the lowest 29 meV/atom; a = 4.862 Å, b = 2.820 Å, c = 17.622 Å, β = 90.4 °
   Mn (0.000, 0.000, 0.000): 6 O at 1.89 Å, 4 Mn at 2.81 Å
   Co (0.498, 0.000, 0.253): 6 O at 1.87 Å
   Co (0.000, 0.000, 0.500): 6 O at 1.87 Å
   O (0.163, 0.000, 0.201): 3 Co at 1.87 Å
   O (0.668, 0.000, 0.055): 3 Mn at 1.89 Å
   O (0.167, 0.000, 0.694): 3 Co at 1.87 Å
   O (0.332, 0.000, 0.447): 3 Co at 1.87 Å
D) R-3m, 123.0 Å³ per formula unit, energy above the lowest 59 meV/atom; a = 5.569 Å, c = 13.739 Å
   Mn (0.333, 0.667, 0.167): 6 O at 1.90 Å
   Co (0.667, 0.833, 0.333): 6 O at 1.87 Å
   O (0.484, 0.968, 0.256): 2 Co at 1.87 Å, 1 Mn at 1.90 Å
   O (0.000, 0.000, 0.264): 3 Co at 1.87 Å

* * *

## Crystal structure (±0.03 eV per atom)

Li9Co5Mn2O16
Space group Cm (No. 8), 64 atoms in the conventional cell
Cell: a = 12.293 Å, b = 2.813 Å, c = 14.875 Å, β = 91.20 °
Li ×2; neighbours 6 O at 2.04–2.25 Å
Li ×2; neighbours 6 O at 2.03–2.18 Å
Li ×2; neighbours 6 O at 1.89–2.26 Å
Li ×2; neighbours 6 O at 1.93–2.20 Å
Li ×2; neighbours 6 O at 2.03–2.13 Å
Li ×2; neighbours 6 O at 2.02–2.14 Å
Li ×2; neighbours 6 O at 2.00–2.21 Å
Li ×2; neighbours 6 O at 2.02–2.11 Å
Li ×2; neighbours 6 O at 2.00–2.08 Å
Mn ×2; neighbours 6 O at 1.77–2.00 Å, 2 Mn at 2.81 Å
Mn ×2; neighbours 6 O at 1.89–1.94 Å, 2 Mn at 2.81 Å
Co ×2; neighbours 6 O at 1.83–1.97 Å
Co ×2; neighbours 6 O at 1.88–1.96 Å
Co ×2; neighbours 6 O at 1.89–1.94 Å
Co ×2; neighbours 6 O at 1.90–1.93 Å
Co ×2; neighbours 6 O at 1.90–1.93 Å
O ×2; neighbours 2 Mn at 1.88 Å, 4 Li at 2.07–2.12 Å
O ×2; neighbours 1 Co at 1.83 Å, 5 Li at 1.89–2.03 Å
O ×2; neighbours 3 Co at 1.88–1.96 Å, 3 Li at 2.00–2.11 Å
O ×2; neighbours 2 Co at 1.90 Å, 3 Li at 2.00–2.25 Å, 1 Mn at 2.00 Å
O ×2; neighbours 3 Co at 1.90 Å, 3 Li at 2.03–2.20 Å
O ×2; neighbours 3 Co at 1.90 Å, 3 Li at 2.06–2.13 Å
O ×2; neighbours 1 Mn at 1.89 Å, 2 Co at 1.96 Å, 3 Li at 2.07–2.11 Å
O ×2; neighbours 2 Mn at 1.94 Å, 1 Co at 1.94 Å, 3 Li at 2.08–2.14 Å
O ×2; neighbours 1 Mn at 1.77 Å, 5 Li at 1.93–2.08 Å
O ×2; neighbours 2 Co at 1.89 Å, 4 Li at 2.01–2.04 Å
O ×2; neighbours 3 Co at 1.89–1.97 Å, 3 Li at 2.05–2.18 Å
O ×2; neighbours 1 Co at 1.91 Å, 2 Mn at 1.96 Å, 3 Li at 2.06–2.14 Å
O ×2; neighbours 3 Co at 1.91–1.93 Å, 3 Li at 2.02–2.11 Å
O ×2; neighbours 3 Co at 1.89–1.93 Å, 3 Li at 2.06–2.09 Å
O ×2; neighbours 2 Mn at 1.91 Å, 1 Co at 1.95 Å, 3 Li at 2.04–2.26 Å
O ×2; neighbours 1 Mn at 1.91 Å, 2 Co at 1.93 Å, 3 Li at 2.02–2.21 Å
Volume 257.1 Å³ per formula unit, formation energy -60.00 eV per formula unit

* * *

## Polymorphs of MgCo3MnO8 (±7 meV/atom)

A) R-3m, 129.3 Å³ per formula unit, relative energy 21 meV/atom
   Mg: 6 O at 2.11 Å
   Mn: 6 O at 1.92 Å
   Co: 6 O at 1.86–1.89 Å
   O: 2 to 3 Co at 1.86–1.89 Å, 0 to 1 Mn at 1.92 Å, 0 to 1 Mg at 2.11 Å

B) Cm, 131.6 Å³ per formula unit, relative energy 31 meV/atom
   Mg: 6 O at 2.10–2.13 Å
   Mn: 6 O at 1.84–1.93 Å
   Co: 6 O at 1.82–1.93 Å
   O: 0 to 1 Mn at 1.84–1.93 Å, 2 to 3 Co at 1.82–1.93 Å, 0 to 1 Mg at 2.10–2.13 Å

C) C2/m, 125.5 Å³ per formula unit, relative energy 46 meV/atom
   Mg: 6 O at 2.06 Å
   Mn: 6 O at 1.89–1.91 Å
   Co: 6 O at 1.89–1.92 Å
   O: 2 to 3 Co at 1.89–1.92 Å, 0 to 1 Mn at 1.89–1.91 Å, 0 to 1 Mg at 2.06 Å

D) R3m, 129.4 Å³ per formula unit, relative energy 0 meV/atom
   Mg: 4 O at 1.92 Å
   Mn: 6 O at 1.87–1.93 Å
   Co: 6 O at 1.86–1.92 Å
   O: 2 to 3 Co at 1.86–1.92 Å, 0 to 1 Mg at 1.92 Å, 0 to 1 Mn at 1.87–1.93 Å